Crystal structures (computed, ±0.03 eV/atom)

Li3Ni2MnO6
Space group C2 (No. 5), 48 atoms in the conventional cell
Cell: a = 8.742 Å, b = 4.905 Å, c = 9.811 Å, β = 97.89 °
Li ×4 at 0.1663 0.3693 0.0023
Li ×2 at 0.5000 0.6268 0.5000
Li ×4 at 0.1796 0.6234 0.5081
Li ×2 at 0.5000 0.3879 0.0000
Mn ×4 at 0.2506 0.2552 0.7504
Ni ×4 at 0.0820 0.2544 0.2507
Ni ×4 at 0.0849 0.7470 0.7501
O ×4 at 0.0973 0.1045 0.8546
O ×4 at 0.0829 0.4023 0.6351
O ×4 at 0.0769 0.5770 0.1417
O ×4 at 0.2529 0.4239 0.3558
O ×4 at 0.1081 0.9253 0.3584
O ×4 at 0.2691 0.5600 0.8661
Volume 104.2 Å³ per formula unit, formation energy -1.790 eV/atom

Li2NiMn3O8
Space group P2_12_12_1 (No. 19), 56 atoms in the conventional cell
Cell: a = 8.013 Å, b = 8.141 Å, c = 8.221 Å
Li ×4 at 0.8756 0.1276 0.1214
Li ×4 at 0.9966 0.9962 0.4989
Mn ×4 at 0.1287 0.1240 0.8678
Mn ×4 at 0.3734 0.1273 0.6213
Mn ×4 at 0.6275 0.1266 0.3697
Ni ×4 at 0.2388 0.2530 0.2467
O ×4 at 0.6235 0.1508 0.1428
O ×4 at 0.8561 0.1429 0.3754
O ×4 at 0.1352 0.1371 0.6344
O ×4 at 0.3619 0.1190 0.8450
O ×4 at 0.6063 0.1225 0.6020
O ×4 at 0.3834 0.1172 0.3823
O ×4 at 0.1327 0.1069 0.0940
O ×4 at 0.8894 0.1027 0.8681
Volume 134.1 Å³ per formula unit, formation energy -1.923 eV/atom

Li6Ni3Mn5O16
Space group Cm (No. 8), 60 atoms in the conventional cell
Cell: a = 9.934 Å, b = 5.651 Å, c = 9.244 Å, β = 91.47 °
Li ×2 at 0.6698 0.5000 0.4514
Li ×4 at 0.9057 0.2600 0.4494
Li ×4 at 0.5853 0.7574 0.9420
Li ×2 at 0.8474 0.0000 0.9411
Mn ×2 at 0.6730 0.5000 0.7156
Mn ×2 at 0.8408 0.5000 0.9833
Mn ×4 at 0.5817 0.7519 0.2152
Mn ×2 at 0.6703 0.0000 0.4904
Ni ×4 at 0.9179 0.2517 0.7115
Ni ×2 at 0.8290 0.0000 0.2123
O ×2 at 0.6617 0.5000 0.1055
O ×4 at 0.7554 0.2804 0.8516
O ×4 at 0.9230 0.2490 0.0917
O ×2 at 0.8236 0.5000 0.5969
O ×2 at 0.9799 0.5000 0.8574
O ×4 at 0.5917 0.7461 0.5937
O ×2 at 0.5134 0.0000 0.3394
O ×2 at 0.6532 0.0000 0.1038
O ×4 at 0.7305 0.7720 0.3459
O ×2 at 0.8352 0.0000 0.5767
O ×2 at 0.5062 0.5000 0.3220
O ×2 at 0.5143 0.5000 0.8226
Volume 259.4 Å³ per formula unit, formation energy -1.900 eV/atom

Li2NiMn3O8
Space group P4_332 (No. 212), 56 atoms in the conventional cell
Cell: a = 8.129 Å
Li ×8 at 0.5032 0.5032 0.5032
Mn ×12 at 0.6211 0.6289 0.1250
Ni ×4 at 0.6250 0.3750 0.8750
O ×24 at 0.6012 0.6256 0.8920
O ×8 at 0.6156 0.1156 0.3844
Volume 134.3 Å³ per formula unit, formation energy -1.972 eV/atom

Li3NiMn3O8
Space group C2/m (No. 12), 30 atoms in the conventional cell
Cell: a = 10.171 Å, b = 5.659 Å, c = 5.707 Å, β = 123.42 °
Li ×4 at 0.7500 0.2500 0.0000
Li ×2 at 0.0000 0.0000 0.0000
Mn ×4 at 0.7500 0.7500 0.5000
Mn ×2 at 0.0000 0.5000 0.5000
Ni ×2 at 0.0000 0.0000 0.5000
O ×4 at 0.7589 0.0000 0.7386
O ×8 at 0.9742 0.2585 0.7069
O ×4 at 0.7415 0.5000 0.7188
Volume 137.1 Å³ per formula unit, formation energy -1.949 eV/atom

LiNiMn3O8
Space group P-1 (No. 2), 13 atoms in the conventional cell
Cell: a = 5.630 Å, b = 5.687 Å, c = 5.731 Å, α = 91.77 °, β = 117.06 °, γ = 119.64 °
Li ×1 at 0.0000 0.0000 0.0000
Mn ×1 at 0.5000 0.0000 0.5000
Mn ×1 at 0.0000 0.5000 0.5000
Mn ×1 at 0.5000 0.5000 0.5000
Ni ×1 at 0.0000 0.0000 0.5000
O ×2 at 0.0400 0.7658 0.2978
O ×2 at 0.0438 0.2788 0.2893
O ×2 at 0.5444 0.7665 0.3035
O ×2 at 0.5318 0.2597 0.2934
Volume 134.0 Å³ per formula unit, formation energy -1.712 eV/atom